## Relaxed crystal structure (calculated, ±3 kJ/mol per atom)

LiV2C4O12
Space group P-1 (No. 2), 38 atoms in the conventional cell
Cell: a = 7.133 Å, b = 7.988 Å, c = 8.790 Å, α = 110.95 °, β = 100.46 °, γ = 107.51 °
Li ×2 at 0.2361 0.0503 0.8879
V ×2 at 0.3078 0.7580 0.5429
V ×2 at 0.1512 0.4092 0.0888
C ×2 at 0.0244 0.7480 0.2307
C ×2 at 0.0371 0.3277 0.3162
C ×2 at 0.5143 0.7042 0.7604
C ×2 at 0.4814 0.8160 0.2750
O ×2 at 0.0287 0.6985 0.5671
O ×2 at 0.1441 0.8392 0.3810
O ×2 at 0.9620 0.5602 0.1333
O ×2 at 0.0511 0.1726 0.8551
O ×2 at 0.1976 0.4861 0.3518
O ×2 at 0.9638 0.2093 0.1573
O ×2 at 0.3209 0.6710 0.7317
O ×2 at 0.3731 0.6653 0.1372
O ×2 at 0.4923 0.8199 0.4233
O ×2 at 0.5813 0.7514 0.6502
O ×2 at 0.6245 0.7002 0.8884
O ×2 at 0.4061 0.0265 0.7312
Volume 211.0 Å³ per formula unit, formation energy -3279 kJ/mol